Crystal structure (computed, ±0.7 kcal/mol per atom)

### Ba2CdP3O11
Space group Imm2 (No. 44), 34 atoms in the conventional cell
Cell: a = 5.605 Å, b = 11.594 Å, c = 7.254 Å
Ba ×4 at 0.5000 0.1976 0.5116; neighbours 10 O at 2.77–3.10 Å
Cd ×2 at 0.0000 0.0000 0.2414; neighbours 6 O at 2.24–2.42 Å
P ×2 at 0.0000 0.0000 0.6531; neighbours 4 O at 1.52–1.54 Å
P ×4 at 0.5000 0.1238 0.0448; neighbours 4 O at 1.50–1.61 Å
O ×4 at 0.7806 0.0000 0.5291; neighbours 1 P at 1.52 Å, 1 Cd at 2.42 Å, 2 Ba at 2.78 Å
O ×8 at 0.2784 0.1308 0.1667; neighbours 1 P at 1.53 Å, 1 Cd at 2.24 Å, 2 Ba at 2.77–2.90 Å
O ×4 at 0.5000 0.7860 0.8967; neighbours 1 P at 1.50 Å, 3 Ba at 2.80–3.10 Å
O ×4 at 0.0000 0.9012 0.7950; neighbours 1 P at 1.54 Å, 1 Ba at 2.84 Å
O ×2 at 0.5000 0.0000 0.9452; neighbours 2 P at 1.61 Å
Volume 235.7 Å³ per formula unit, formation energy -1060 kcal/mol